Crystal structure (computed, machine-learned potential, ±0.03 eV/atom)

CsVSeO5
Space group P2_1 (No. 4), 32 atoms in the conventional cell
Cell: a = 7.782 Å, b = 7.836 Å, c = 9.475 Å, β = 92.45 °
Cs ×2 at 0.1222 0.9929 0.3886; neighbours 10 O at 3.02–3.75 Å
Cs ×2 at 0.5866 0.2612 0.1349; neighbours 11 O at 3.05–4.04 Å
V ×2 at 0.4233 0.3007 0.7343; neighbours 5 O at 1.62–2.00 Å
V ×2 at 0.0675 0.4310 0.2385; neighbours 5 O at 1.62–2.06 Å
Se ×2 at 0.6174 0.0009 0.5512; neighbours 3 O at 1.69–1.71 Å
Se ×2 at 0.8803 0.7171 0.0653; neighbours 3 O at 1.68–1.72 Å
O ×2 at 0.4255 0.8937 0.1707; neighbours 1 V at 1.62 Å, 3 Cs at 3.07–3.29 Å
O ×2 at 0.3185 0.1619 0.8803; neighbours 1 Se at 1.71 Å, 1 V at 1.97 Å, 2 Cs at 3.22 Å
O ×2 at 0.7409 0.9327 0.2832; neighbours 1 V at 1.65 Å, 2 Cs at 3.13–3.15 Å
O ×2 at 0.4909 0.8635 0.4545; neighbours 1 Se at 1.70 Å, 1 V at 2.00 Å, 2 Cs at 3.08–4.04 Å
O ×2 at 0.4713 0.0650 0.6667; neighbours 1 Se at 1.69 Å, 1 V at 2.00 Å, 2 Cs at 3.08–3.75 Å
O ×2 at 0.9152 0.3281 0.3132; neighbours 1 V at 1.62 Å, 3 Cs at 3.05–3.15 Å
O ×2 at 0.9238 0.1212 0.6866; neighbours 1 V at 1.65 Å, 2 Cs at 3.02–3.43 Å
O ×2 at 0.9701 0.5170 0.0584; neighbours 1 Se at 1.72 Å, 1 V at 1.96 Å, 1 Cs at 3.69 Å
O ×2 at 0.1684 0.2517 0.1067; neighbours 1 Se at 1.68 Å, 1 V at 2.06 Å, 2 Cs at 3.26–3.39 Å
O ×2 at 0.2751 0.3530 0.3453; neighbours 1 Se at 1.71 Å, 1 V at 1.97 Å, 2 Cs at 3.10–3.28 Å
Volume 144.3 Å³ per formula unit, formation energy -1.900 eV/atom


Crystal structures (±1.2 kcal/mol per atom)

### CaReN3
Space group C2/c (No. 15), 40 atoms in the conventional cell
Cell: a = 10.780 Å, b = 9.645 Å, c = 6.119 Å, β = 108.80 °
Ca ×4 at 0.0000 0.9157 0.2500
Ca ×4 at 0.0000 0.3124 0.2500
Re ×8 at 0.7904 0.4087 0.7552
N ×8 at 0.1461 0.5177 0.4767
N ×8 at 0.3814 0.3884 0.8421
N ×8 at 0.8625 0.7510 0.3415
Volume 75.3 Å³ per formula unit, formation energy -47 kcal/mol

### Li4CoMn3O8
Space group P-1 (No. 2), 16 atoms in the conventional cell
Cell: a = 4.950 Å, b = 5.001 Å, c = 5.924 Å, α = 92.43 °, β = 93.71 °, γ = 107.11 °
Li ×1 at 0.5000 0.5000 0.5000
Li ×1 at 0.5000 0.5000 0.0000
Li ×2 at 0.0113 0.5025 0.2381
Mn ×1 at 0.0000 0.0000 0.5000
Mn ×2 at 0.5026 0.0080 0.2439
Co ×1 at 0.0000 0.0000 0.0000
O ×2 at 0.2459 0.7669 0.0167
O ×2 at 0.7747 0.7933 0.2338
O ×2 at 0.2482 0.7661 0.5131
O ×2 at 0.7439 0.7626 0.7609
Volume 139.6 Å³ per formula unit, formation energy -762 kcal/mol

### Rb3Mo2HCO13
Space group Pca2_1 (No. 29), 80 atoms in the conventional cell
Cell: a = 11.424 Å, b = 6.185 Å, c = 16.581 Å
Rb ×4 at 0.9010 0.2507 0.8543
Rb ×4 at 0.0919 0.7443 0.6477
Rb ×4 at 0.9345 0.2193 0.4442
Mo ×4 at 0.2342 0.2878 0.7588
Mo ×4 at 0.2611 0.2972 0.5357
H ×4 at 0.4143 0.7540 0.6548
C ×4 at 0.3652 0.9071 0.6526
O ×4 at 0.3998 0.3622 0.7486
O ×4 at 0.3733 0.2603 0.8268
O ×4 at 0.1514 0.0814 0.8272
O ×4 at 0.0908 0.1163 0.7499
O ×4 at 0.1434 0.0676 0.5342
O ×4 at 0.2198 0.0618 0.4628
O ×4 at 0.4093 0.3245 0.4776
O ×4 at 0.4119 0.4381 0.5558
O ×4 at 0.1798 0.5223 0.7967
O ×4 at 0.2187 0.3516 0.6459
O ×4 at 0.1865 0.5059 0.4936
O ×4 at 0.3081 0.9562 0.7146
O ×4 at 0.3719 0.0120 0.5881
Volume 292.9 Å³ per formula unit, formation energy -675 kcal/mol

### YbNi4Sn
Space group F-43m (No. 216), 24 atoms in the conventional cell
Cell: a = 6.969 Å
Yb ×4 at 0.2500 0.2500 0.7500
Ni ×16 at 0.1255 0.6255 0.8745
Sn ×4 at 0.0000 0.5000 0.5000
Volume 84.6 Å³ per formula unit, formation energy -47 kcal/mol

### SnP2O7
Space group Pa-3 (No. 205), 40 atoms in the conventional cell
Cell: a = 8.226 Å
Sn ×4 at 0.5000 0.0000 0.0000
P ×8 at 0.8897 0.6103 0.3897
O ×4 at 0.0000 0.5000 0.5000
O ×24 at 0.4468 0.7176 0.5921
Volume 139.1 Å³ per formula unit, formation energy -534 kcal/mol

### K2LiTlCl6
Space group Fm-3m (No. 225), 40 atoms in the conventional cell
Cell: a = 10.057 Å
K ×8 at 0.7500 0.2500 0.2500
Li ×4 at 0.0000 0.5000 0.0000
Tl ×4 at 0.0000 0.5000 0.5000
Cl ×24 at 0.7525 0.5000 0.0000
Volume 254.3 Å³ per formula unit, formation energy -383 kcal/mol

### Ce4Rh13Ge9
Space group Pmmn (No. 59), 52 atoms in the conventional cell, origin choice 2
Cell: a = 3.967 Å, b = 11.237 Å, c = 19.403 Å
Ce ×4 at 0.2500 0.5607 0.7082
Ce ×2 at 0.2500 0.7500 0.5215
Ce ×2 at 0.2500 0.2500 0.0199
Ge ×2 at 0.2500 0.2500 0.6037
Ge ×4 at 0.2500 0.0592 0.4195
Ge ×4 at 0.2500 0.5648 0.9149
Ge ×4 at 0.2500 0.6241 0.2294
Ge ×2 at 0.2500 0.7500 0.1033
Ge ×2 at 0.2500 0.2500 0.2294
Rh ×4 at 0.2500 0.4499 0.5466
Rh ×4 at 0.2500 0.4352 0.1631
Rh ×4 at 0.2500 0.3762 0.8548
Rh ×4 at 0.2500 0.5580 0.0407
Rh ×4 at 0.2500 0.6285 0.3570
Rh ×2 at 0.2500 0.7500 0.8442
Rh ×2 at 0.2500 0.2500 0.3570
Rh ×2 at 0.2500 0.2500 0.7282
Volume 432.5 Å³ per formula unit, formation energy -549 kcal/mol

### Yb2AgBi
Space group Fm-3m (No. 225), 16 atoms in the conventional cell
Cell: a = 7.573 Å
Yb ×8 at 0.2500 0.7500 0.2500
Ag ×4 at 0.0000 0.0000 0.0000
Bi ×4 at 0.0000 0.0000 0.5000
Volume 108.6 Å³ per formula unit, formation energy -59 kcal/mol